## Relaxed crystal structure (calculated, from a machine-learned potential, ±1.2 kcal/mol per atom)

LuFeCu
Space group Imma (No. 74), 12 atoms in the conventional cell
Cell: a = 5.007 Å, b = 5.151 Å, c = 7.398 Å
Lu ×4 at 0.5000 0.7500 0.1206; neighbours 6 Cu at 2.95–3.09 Å, 6 Fe at 3.01 Å, 4 Lu at 3.13–3.15 Å
Fe ×4 at 0.7500 0.2500 0.2500; neighbours 2 Fe at 2.50 Å, 4 Cu at 2.58 Å, 6 Lu at 3.01 Å
Cu ×4 at 0.5000 0.5000 0.5000; neighbours 2 Cu at 2.58 Å, 4 Fe at 2.58 Å, 6 Lu at 2.95–3.09 Å
Volume 47.7 Å³ per formula unit, formation energy -5 kcal/mol